# Relaxed crystal structure (calculated, ±0.05 eV/atom)

### BeSnP2
Space group I-42d (No. 122), 16 atoms in the conventional cell
Cell: a = 5.368 Å, c = 10.790 Å
Be ×4 at 0.5000 0.0000 0.7500; neighbours 4 P at 2.18 Å
Sn ×4 at 0.0000 0.5000 0.7500; neighbours 4 P at 2.50 Å
P ×8 at 0.2500 0.1982 0.8750; neighbours 2 Be at 2.18 Å, 2 Sn at 2.50 Å
Volume 77.7 Å³ per formula unit, formation energy -0.330 eV/atom
Same arrangement of atoms: CdGeAs2, LiSbN2, AgAlTe2, ZnSiAs2